# Crystal structures of Sr2HB11O21 (computed, machine-learned potential, ±7 meV/atom)

A) Cc, 360.8 Å³ per formula unit, relative energy 0 meV/atom
   Sr: 10 O at 2.52–3.14 Å
   B: 3 to 4 O at 1.33–1.50 Å
   H: 1 O at 0.99 Å
   O: 1 to 2 B at 1.33–1.50 Å, 0 to 2 Sr at 2.52–3.14 Å, 0 to 1 H at 0.99 Å
B) P2_1, 362.6 Å³ per formula unit, relative energy 1 meV/atom
   Sr: 10 O at 2.53–3.14 Å
   B: 3 to 4 O at 1.33–1.50 Å
   H: 1 O at 0.98 Å
   O: 1 to 2 B at 1.33–1.50 Å, 0 to 2 Sr at 2.53–3.14 Å, 0 to 1 H at 0.98 Å

* * *

# Crystal structures of Sr2HgGa

1) Fm-3m, 118.9 Å³ per formula unit, relative energy 0 meV/atom
   Sr: 4 Hg at 3.38 Å, 4 Ga at 3.38 Å, 6 Sr at 3.90 Å
   Ga: 8 Sr at 3.38 Å
   Hg: 8 Sr at 3.38 Å
2) Amm2, 124.6 Å³ per formula unit, relative energy 4 meV/atom
   Sr: 3 Hg at 3.34–3.50 Å, 4 Ga at 3.34 Å, 10 Sr at 4.11–4.82 Å
   Sr: 4 Hg at 3.35 Å, 3 Ga at 3.35–3.48 Å, 10 Sr at 4.11–4.82 Å
   Ga: 2 Hg at 2.92 Å, 7 Sr at 3.34–3.48 Å
   Hg: 2 Ga at 2.92 Å, 7 Sr at 3.34–3.50 Å

* * *

# Crystal structures of Sr2HgTl (±0.6 kcal/mol)

a) Fm-3m, 125.4 Å³ per formula unit, energy above the lowest 0.0 kcal/mol; a = 7.945 Å
   Sr (0.250, 0.750, 0.750): 4 Tl at 3.44 Å, 4 Hg at 3.44 Å, 6 Sr at 3.97 Å
   Tl (0.500, 0.000, 0.500): 8 Sr at 3.44 Å
   Hg (0.500, 0.000, 0.000): 8 Sr at 3.44 Å
b) P4/mmm, 125.3 Å³ per formula unit, energy above the lowest 0.0 kcal/mol; a = 5.649 Å, c = 3.926 Å
   Sr (0.000, 0.500, 0.500): 4 Tl at 3.44 Å, 4 Hg at 3.44 Å, 6 Sr at 3.93–3.99 Å
   Tl (0.500, 0.500, 0.000): 8 Sr at 3.44 Å
   Hg (0.000, 0.000, 0.000): 8 Sr at 3.44 Å